Lowest-energy products of mixtures of solids, 0 K (computed, machine-learned potential)

Hf3N4 + Ta3N5: no products of lower energy found
Np2S5 + Ag2S: no products of lower energy found
YCl3 + SnCl2: no products of lower energy found
5 SmI3 + 4 Er = Er4I5 + 5 SmI2   -7.42 ± 0.5 eV
B2O3 + V2O5: no products of lower energy found
EuCl3 + Ru: no products of lower energy found